Mixtures of solids and their lowest-energy products at 0 K (calculated)

TlF3 + AuF3 ⟶ TlAuF6   -0.14 ± 0.06 eV
Ce2O3 + Fe: no products of lower energy found
IrI3 + AlI3: no products of lower energy found
Y2S3 + Ni: no products of lower energy found
SiTe2 + 4 Li ⟶ Si + 2 Li2Te   -7.28 ± 0.3 eV
Al2S3 + BaS ⟶ BaAl2S4   -0.89 ± 0.16 eV
Tb2S3 + Cs ⟶ TbS + CsTbS2   -1.18 ± 0.2 eV
MgSe + Sm ⟶ Mg + SmSe   -1.47 ± 0.12 eV
Tl2O + H2O: no products of lower energy found
ZrCl4 + 2 Mg ⟶ Zr + 2 MgCl2   -3.10 ± 0.14 eV


NiBr2 + Mg ⟶ Ni + MgBr2   −306 ± 8 kJ/mol
PuTe2 + W: no products of lower energy found
3 RuSe2 + 4 Pm ⟶ 3 Ru + 2 Pm2Se3   −1669 ± 50 kJ/mol
RbBr + Nb: no products of lower energy found
TlI3 + Pm ⟶ Tl + PmI3   −472 ± 10 kJ/mol
3 TcO2 + 4 Nd ⟶ 3 Tc + 2 Nd2O3   −2268 ± 20 kJ/mol


DyBr3 + CsBr: no products of lower energy found
Li2Se + Zn: no products of lower energy found
3 Y2S3 + Pr2S3 -> 2 PrY3S6   -0.22 ± 0.5 eV
LaI3 + Be: no products of lower energy found
CdF2 + GeF4: no products of lower energy found
NaCl + Pt: no products of lower energy found


LiI + SnI2: no products of lower energy found

BeO + Rb: no products of lower energy found

HfO2 + Rh2O3: no products of lower energy found

Ce2Te3 + Al: no products of lower energy found

3 AsF5 + 5 Sc = 3 As + 5 ScF3
Formation energies (kcal/mol): AsF5 -305; Sc 0; As 0; ScF3 -395.
ΔE = 3×(0) + 5×(-395) − 3×(-305) − 5×(0) = -1060 ± 10 kcal/mol

Lu2O3 + La: no products of lower energy found

CeF3 + CF4: no products of lower energy found

3 MgI2 + 3 Tb = 2 TbI3 + Mg3Tb
Formation energies (kcal/mol): MgI2 -88; Tb 0; TbI3 -139; Mg3Tb -8.
ΔE = 2×(-139) + 1×(-8) − 3×(-88) − 3×(0) = -22 ± 5 kcal/mol

WF6 + MnF4: no products of lower energy found

4 MoO3 + 3 Fe = Fe3O4 + 4 MoO2
Formation energies (kcal/mol): MoO3 -180.0; Fe 0.0; Fe3O4 -268.8; MoO2 -140.5.
ΔE = 1×(-268.8) + 4×(-140.5) − 4×(-180.0) − 3×(0.0) ≈ -111 ± 9 kcal/mol